## Relaxed crystal structures (computed, from a machine-learned potential, ±0.05 eV per atom)

### CeIr2
Space group Fd-3m (No. 227), 24 atoms in the conventional cell, origin choice 2
Cell: a = 7.566 Å
Ce ×8 at 0.3750 0.3750 0.8750; neighbours 12 Ir at 3.14 Å, 4 Ce at 3.28 Å
Ir ×16 at 0.5000 0.5000 0.5000; neighbours 6 Ir at 2.68 Å, 6 Ce at 3.14 Å
Volume 54.1 Å³ per formula unit, formation energy -2.33 eV per formula unit

### Ce2Ir7
Space group R-3m (No. 166), 54 atoms in the conventional cell
Cell: a = 5.271 Å, c = 39.143 Å
Ce ×6 at 0.0000 0.0000 0.0501; neighbours 18 Ir at 3.05–3.54 Å, 2 Ce at 3.81–3.92 Å
Ce ×6 at 0.0000 0.0000 0.1474; neighbours 12 Ir at 3.01–3.32 Å, 4 Ce at 3.40–3.81 Å
Ir ×3 at 0.3333 0.6667 0.1667; neighbours 6 Ir at 2.68 Å, 6 Ce at 3.14 Å
Ir ×6 at 0.0000 0.0000 0.2777; neighbours 9 Ir at 2.63–3.04 Å, 3 Ce at 3.05 Å
Ir ×6 at 0.3333 0.6667 0.0557; neighbours 9 Ir at 2.63–3.04 Å, 3 Ce at 3.05 Å
Ir ×9 at 0.0000 0.5000 0.0000; neighbours 8 Ir at 2.64–2.66 Å, 4 Ce at 3.29 Å
Ir ×18 at 0.5007 0.4993 0.1104; neighbours 7 Ir at 2.62–2.68 Å, 5 Ce at 3.01–3.54 Å
Volume 157.0 Å³ per formula unit, formation energy -4.52 eV per formula unit

### CeIr5
Space group P6/mmm (No. 191), 6 atoms in the conventional cell
Cell: a = 5.244 Å, c = 4.322 Å
Ce ×1 at 0.0000 0.0000 0.0000; neighbours 18 Ir at 3.03–3.40 Å, 2 Ce at 4.32 Å
Ir ×2 at 0.3333 0.6667 0.0000; neighbours 9 Ir at 2.64–3.03 Å, 3 Ce at 3.03 Å
Ir ×3 at 0.5000 0.0000 0.5000; neighbours 8 Ir at 2.62–2.64 Å, 4 Ce at 3.40 Å
Volume 102.9 Å³ per formula unit, formation energy -1.82 eV per formula unit

### Ce5Ir4
Space group Pnma (No. 62), 36 atoms in the conventional cell
Cell: a = 7.421 Å, b = 14.709 Å, c = 7.587 Å
Ce ×8 at 0.0057 0.5928 0.3222; neighbours 7 Ir at 2.96–3.28 Å, 11 Ce at 3.52–4.63 Å
Ce ×4 at 0.8221 0.7500 0.0158; neighbours 6 Ir at 2.80–3.19 Å, 8 Ce at 3.43–3.55 Å
Ce ×8 at 0.8407 0.1215 0.1675; neighbours 6 Ir at 2.81–3.00 Å, 11 Ce at 3.43–4.98 Å
Ir ×4 at 0.1957 0.7500 0.1368; neighbours 1 Ir at 2.74 Å, 8 Ce at 2.80–3.28 Å
Ir ×8 at 0.8188 0.5376 0.9607; neighbours 8 Ce at 2.81–3.25 Å, 1 Ir at 2.97 Å
Ir ×4 at 0.9579 0.7500 0.6169; neighbours 1 Ir at 2.74 Å, 8 Ce at 2.88–3.24 Å
Volume 207.1 Å³ per formula unit, formation energy -6.14 eV per formula unit

### CeIr3
Space group R-3m (No. 166), 36 atoms in the conventional cell
Cell: a = 5.286 Å, c = 26.159 Å
Ce ×3 at 0.0000 0.0000 0.0000; neighbours 18 Ir at 3.05–3.41 Å, 2 Ce at 3.64 Å
Ce ×6 at 0.3333 0.6667 0.8058; neighbours 12 Ir at 3.03–3.30 Å, 4 Ce at 3.38–3.64 Å
Ir ×3 at 0.6667 0.3333 0.8333; neighbours 6 Ir at 2.68 Å, 6 Ce at 3.14 Å
Ir ×6 at 0.3333 0.6667 0.9999; neighbours 9 Ir at 2.64–3.05 Å, 3 Ce at 3.05 Å
Ir ×18 at 0.8338 0.1662 0.7491; neighbours 7 Ir at 2.63–2.68 Å, 5 Ce at 3.03–3.41 Å
Volume 70.3 Å³ per formula unit, formation energy -2.35 eV per formula unit

### CeOsIr
Space group Imma (No. 74), 12 atoms in the conventional cell
Cell: a = 5.153 Å, b = 5.430 Å, c = 7.760 Å
Ce ×4 at 0.0000 0.7500 0.3747; neighbours 6 Ir at 3.07–3.21 Å, 6 Os at 3.16–3.18 Å, 4 Ce at 3.22–3.34 Å
Ir ×4 at 0.5000 0.5000 0.5000; neighbours 4 Os at 2.70 Å, 2 Ir at 2.72 Å, 6 Ce at 3.07–3.21 Å
Os ×4 at 0.2500 0.2500 0.2500; neighbours 2 Os at 2.58 Å, 4 Ir at 2.70 Å, 6 Ce at 3.16–3.18 Å
Volume 54.3 Å³ per formula unit, formation energy -1.48 eV per formula unit

### CeIr2P2
Space group P4/nmm (No. 129), 10 atoms in the conventional cell, origin choice 2
Cell: a = 4.137 Å, c = 9.548 Å
Ce ×2 at 0.2500 0.2500 0.2429; neighbours 9 P at 3.11–3.79 Å, 9 Ir at 3.18–3.40 Å, 4 Ce at 4.14 Å
P ×2 at 0.2500 0.7500 0.0000; neighbours 4 Ir at 2.34 Å, 4 Ce at 3.11 Å
P ×2 at 0.2500 0.2500 0.6397; neighbours 5 Ir at 2.36–2.46 Å, 5 Ce at 3.13–3.79 Å
Ir ×2 at 0.2500 0.7500 0.5000; neighbours 4 P at 2.46 Å, 4 Ir at 2.93 Å, 4 Ce at 3.21 Å
Ir ×2 at 0.2500 0.2500 0.8865; neighbours 5 P at 2.34–2.36 Å, 5 Ce at 3.18–3.40 Å
Volume 81.7 Å³ per formula unit, formation energy -5.44 eV per formula unit

### CeIrSi2
Space group Cmcm (No. 63), 16 atoms in the conventional cell
Cell: a = 4.247 Å, b = 16.720 Å, c = 4.175 Å
Ce ×4 at 0.5000 0.1067 0.2500; neighbours 10 Si at 3.17–3.22 Å, 5 Ir at 3.21–3.59 Å, 6 Ce at 4.13–4.25 Å
Si ×4 at 0.5000 0.4619 0.2500; neighbours 1 Ir at 2.35 Å, 2 Si at 2.45 Å, 6 Ce at 3.19–3.22 Å
Si ×4 at 0.0000 0.2507 0.2500; neighbours 4 Ir at 2.41–2.43 Å, 4 Ce at 3.17–3.21 Å
Ir ×4 at 0.5000 0.3214 0.2500; neighbours 5 Si at 2.35–2.43 Å, 5 Ce at 3.21–3.59 Å
Volume 74.1 Å³ per formula unit, formation energy -3.95 eV per formula unit